# Isostructural LTi2Ga4, L = Tb, Dy, Ho, Er, Tm and Lu, I4/mmm (No. 139) (calculated, ±0.05 eV/atom)

compound  a (Å)  c (Å)  formation energy from the elements (eV/atom)
TbTi2Ga4  6.728  5.451  -0.601
DyTi2Ga4  6.714  5.451  -0.604
HoTi2Ga4  6.700  5.449  -0.605
ErTi2Ga4  6.688  5.449  -0.603
TmTi2Ga4  6.677  5.452  -0.596
LuTi2Ga4  6.650  5.459  -0.576